Crystal structures (calculated, ±0.05 eV per atom)

ZnH16C6N6O10
Space group C2/c (No. 15), 156 atoms in the conventional cell
Cell: a = 13.773 Å, b = 10.040 Å, c = 11.239 Å, β = 115.05 °
Zn ×4 at 0.5000 0.8298 0.2500; neighbours 6 O at 2.07–2.12 Å
H ×8 at 0.8811 0.9512 0.9682; neighbours 1 N at 1.02 Å
H ×8 at 0.3854 0.2849 0.9310; neighbours 1 N at 1.02 Å
H ×8 at 0.8804 0.0149 0.1607; neighbours 1 N at 1.02 Å
H ×8 at 0.8571 0.8956 0.2599; neighbours 1 N at 1.01 Å
H ×8 at 0.3841 0.1208 0.0832; neighbours 1 N at 1.01 Å
H ×8 at 0.3581 0.1739 0.2134; neighbours 1 N at 1.02 Å
H ×8 at 0.6370 0.9383 0.1707; neighbours 1 O at 0.99 Å
H ×8 at 0.7011 0.8346 0.2774; neighbours 1 O at 0.98 Å
C ×8 at 0.3764 0.7128 0.0016; neighbours 2 O at 1.25 Å, 1 C at 1.56 Å
C ×8 at 0.6190 0.8642 0.5254; neighbours 2 O at 1.24–1.26 Å, 1 C at 1.56 Å
C ×8 at 0.3761 0.3234 0.1027; neighbours 3 N at 1.33 Å
N ×8 at 0.3972 0.3556 0.0004; neighbours 2 H at 1.02 Å, 1 C at 1.34 Å
N ×8 at 0.8643 0.9194 0.1765; neighbours 2 H at 1.01 Å, 1 C at 1.33 Å
N ×8 at 0.3677 0.1969 0.1310; neighbours 2 H at 1.01 Å, 1 C at 1.33 Å
O ×8 at 0.4228 0.6778 0.1201; neighbours 1 C at 1.26 Å, 1 Zn at 2.07 Å
O ×8 at 0.5780 0.9376 0.4250; neighbours 1 C at 1.26 Å, 1 Zn at 2.10 Å
O ×8 at 0.6323 0.8471 0.2015; neighbours 2 H at 0.98 Å, 1 Zn at 2.12 Å
O ×8 at 0.8281 0.1361 0.9077; neighbours 1 C at 1.25 Å
O ×8 at 0.6555 0.9014 0.6417; neighbours 1 C at 1.24 Å
Volume 352.0 Å³ per formula unit, formation energy -31.14 eV per formula unit

ZnH9C5NO6
Space group Cc (No. 9), 88 atoms in the conventional cell
Cell: a = 13.470 Å, b = 8.486 Å, c = 9.095 Å, β = 124.51 °
Zn ×4 at 0.2373 0.2917 0.4830; neighbours 5 O at 1.98–2.23 Å
H ×4 at 0.1928 0.2407 0.0163; neighbours 1 C at 1.09 Å
H ×4 at 0.0636 0.1151 0.9237; neighbours 1 C at 1.09 Å
H ×4 at 0.5484 0.8245 0.9163; neighbours 1 C at 1.09 Å
H ×4 at 0.8989 0.7562 0.0880; neighbours 1 C at 1.09 Å
H ×4 at 0.4581 0.4457 0.1053; neighbours 1 C at 1.09 Å
H ×4 at 0.4617 0.2989 0.9663; neighbours 1 C at 1.08 Å
H ×4 at 0.2891 0.9874 0.7934; neighbours 1 C at 1.09 Å
H ×4 at 0.6789 0.9627 0.7217; neighbours 1 C at 1.10 Å
H ×4 at 0.4919 0.2687 0.6424; neighbours 1 C at 1.10 Å
C ×4 at 0.5980 0.7264 0.9096; neighbours 3 H at 1.09 Å, 1 N at 1.46 Å
C ×4 at 0.9693 0.8211 0.0896; neighbours 3 H at 1.08 Å, 1 N at 1.45 Å
C ×4 at 0.2106 0.0199 0.7938; neighbours 1 H at 1.09 Å, 2 O at 1.21–1.32 Å
C ×4 at 0.7567 0.0237 0.7386; neighbours 1 H at 1.10 Å, 2 O at 1.25 Å
C ×4 at 0.4776 0.1861 0.7216; neighbours 1 H at 1.10 Å, 2 O at 1.26 Å
N ×4 at 0.0826 0.2436 0.7380; neighbours 2 C at 1.45 Å, 1 O at 1.47 Å
O ×4 at 0.1815 0.1680 0.7404; neighbours 1 C at 1.32 Å, 1 N at 1.47 Å
O ×4 at 0.3014 0.4710 0.6598; neighbours 1 C at 1.25 Å, 1 Zn at 2.02 Å
O ×4 at 0.3711 0.1465 0.6613; neighbours 1 C at 1.26 Å, 1 Zn at 2.02 Å
O ×4 at 0.2970 0.3551 0.3368; neighbours 1 C at 1.27 Å, 1 Zn at 1.98 Å
O ×4 at 0.1593 0.0660 0.3369; neighbours 1 C at 1.21 Å, 1 Zn at 2.23 Å
O ×4 at 0.0677 0.3631 0.3669; neighbours 1 C at 1.26 Å, 1 Zn at 1.99 Å
Volume 214.2 Å³ per formula unit, formation energy -13.79 eV per formula unit

---

Crystal structure

CH4N2S
Space group P2_1/c (No. 14), 32 atoms in the conventional cell
Cell: a = 4.086 Å, b = 7.046 Å, c = 13.028 Å, β = 97.26 °
H ×4 at 0.8036 0.9555 0.5888; neighbours 1 N at 1.03 Å
H ×4 at 0.8110 0.7305 0.6328; neighbours 1 N at 1.03 Å
H ×4 at 0.1119 0.8826 0.6766; neighbours 1 N at 1.03 Å
H ×4 at 0.0868 0.6974 0.0547; neighbours 1 N at 1.03 Å
C ×4 at 0.4280 0.8284 0.8873; neighbours 1 N at 1.18 Å, 1 S at 1.65 Å
S ×4 at 0.4797 0.4919 0.6945; neighbours 1 C at 1.65 Å
N ×4 at 0.9522 0.8421 0.6129; neighbours 4 H at 1.03 Å
N ×4 at 0.3611 0.7105 0.9450; neighbours 1 C at 1.18 Å
Volume 93.0 Å³ per formula unit, formation energy -1.45 eV per formula unit